Lowest-energy products of mixtures of solids, 0 K (calculated)

As2O3 + 2 Nd ⟶ 2 As + Nd2O3
Formation energies (eV): As2O3 -6.896; Nd 0.000; As 0.000; Nd2O3 -18.724.
ΔE = 2×(0.000) + 1×(-18.724) − 1×(-6.896) − 2×(0.000) ≈ -11.83 ± 0.14 eV

GeCl4 + ErCl3: no products of lower energy found

InBr3 + TcBr4: no products of lower energy found